Crystal structures of Li3FeP2O8 (calculated, from a machine-learned potential, ±7 meV/atom)

a) P2_1/m, 135.7 Å³ per formula unit, relative energy 0 meV/atom; a = 4.653 Å, b = 5.816 Å, c = 10.030 Å, β = 90.4 °
   Li: 6 O at 2.02–2.26 Å
   Fe: 6 O at 1.98–2.06 Å
   P: 4 O at 1.50–1.56 Å
   O: 1 P at 1.50–1.56 Å, 2 to 3 Li at 2.02–2.26 Å, 0 to 1 Fe at 1.98–2.06 Å
b) P1, 147.4 Å³ per formula unit, relative energy 25 meV/atom; a = 8.370 Å, b = 8.760 Å, c = 8.768 Å, α = 88.5 °, β = 66.6 °, γ = 87.7 °
   Li: 4 to 6 O at 1.88–2.46 Å
   Fe: 5 to 6 O at 1.88–2.58 Å
   P: 4 O at 1.49–1.58 Å
   O: 1 P at 1.49–1.58 Å, 1 to 3 Li at 1.88–2.46 Å, 0 to 1 Fe at 1.88–2.58 Å
c) P2_1/m, 135.0 Å³ per formula unit, relative energy 4 meV/atom; a = 4.710 Å, b = 5.709 Å, c = 10.043 Å, β = 91.1 °
   Li: 4 to 6 O at 1.92–2.22 Å
   Fe: 6 O at 1.98–2.06 Å
   P: 4 O at 1.50–1.56 Å
   O: 1 P at 1.50–1.56 Å, 1 to 3 Li at 1.92–2.22 Å, 0 to 1 Fe at 1.98–2.06 Å